Crystal structure (computed, ±0.05 eV per atom)

K2LiHP3O9
Space group P2_1/c (No. 14), 64 atoms in the conventional cell
Cell: a = 8.418 Å, b = 14.202 Å, c = 7.739 Å, β = 97.96 °
K ×4 at 0.0554 0.0869 0.3153; neighbours 8 O at 2.60–3.07 Å
K ×4 at 0.2992 0.7144 0.4725; neighbours 6 O at 2.61–3.10 Å
Li ×4 at 0.4316 0.1190 0.3220; neighbours 3 O at 1.84–1.92 Å
P ×4 at 0.3602 0.3207 0.2042; neighbours 4 O at 1.48–1.60 Å
P ×4 at 0.2669 0.4541 0.4610; neighbours 4 O at 1.48–1.62 Å
P ×4 at 0.0293 0.3352 0.2643; neighbours 4 O at 1.47–1.63 Å
H ×4 at 0.3213 0.5741 0.0429
O ×4 at 0.9746 0.4042 0.1266; neighbours 1 P at 1.47 Å, 2 K at 2.60–2.65 Å
O ×4 at 0.9178 0.2626 0.3135; neighbours 1 P at 1.48 Å, 3 K at 2.65–2.75 Å
O ×4 at 0.3583 0.3747 0.0401; neighbours 1 P at 1.48 Å, 1 Li at 1.88 Å, 1 K at 2.93 Å
O ×4 at 0.3883 0.3881 0.3712; neighbours 2 P at 1.60 Å, 1 K at 3.10 Å
O ×4 at 0.3236 0.0434 0.1508; neighbours 1 P at 1.48 Å, 1 Li at 1.84 Å, 1 K at 2.81 Å
O ×4 at 0.1072 0.3892 0.4390; neighbours 2 P at 1.61 Å, 1 K at 3.02 Å
O ×4 at 0.1858 0.2787 0.2177; neighbours 2 P at 1.60–1.63 Å, 1 K at 3.07 Å
O ×4 at 0.4776 0.2422 0.2403; neighbours 1 P at 1.49 Å, 1 Li at 1.92 Å, 2 K at 2.69–2.77 Å
O ×4 at 0.2364 0.5426 0.3623; neighbours 1 P at 1.48 Å, 2 K at 2.61–2.72 Å
Volume 229.1 Å³ per formula unit, formation energy -35.86 eV per formula unit

Crystal structure (±5 kJ/mol per atom)

DyRh2B2C
Space group I4/mmm (No. 139), 12 atoms in the conventional cell
Cell: a = 3.762 Å, c = 10.260 Å
Dy ×2 at 0.5000 0.5000 0.5000; neighbours 4 C at 2.66 Å, 8 B at 3.05 Å, 8 Rh at 3.18 Å, 4 Dy at 3.76 Å
B ×4 at 0.0000 0.0000 0.6453; neighbours 1 C at 1.49 Å, 4 Rh at 2.17 Å, 4 Dy at 3.05 Å
Rh ×4 at 0.0000 0.5000 0.7500; neighbours 4 B at 2.17 Å, 4 Rh at 2.66 Å, 4 Dy at 3.18 Å
C ×2 at 0.0000 0.0000 0.5000; neighbours 2 B at 1.49 Å, 4 Dy at 2.66 Å
Volume 72.6 Å³ per formula unit, formation energy -350 kJ/mol